LiEuR (Pnma), R = P, As, Sb and Bi (calculated, ±1.2 kcal/mol per atom)

| compound | a (Å) | b (Å) | c (Å) | volume per formula unit (Å³) | R–Li distance (Å) | formation energy (kcal/mol) |
| --- | --- | --- | --- | --- | --- | --- |
| LiEuP | 7.317 | 4.327 | 7.806 | 61.8 | 2.58 | −79 |
| LiEuAs | 7.487 | 4.446 | 7.940 | 66.1 | 2.65 | −82 |
| LiEuSb | 7.886 | 4.753 | 8.313 | 77.9 | 2.81 | −77 |
| LiEuBi | 7.986 | 4.824 | 8.450 | 81.4 | 2.85 | −69 |

LiZ4P3O12 (I-42d), Z = V, Mn, Fe and Ni (±0.7 kcal/mol per atom)

compound    a (Å)  c (Å)   energy of formation (kcal/mol)
LiV4P3O12   6.704  18.422  -1143
LiMn4P3O12  6.724  19.182  -1152
LiFe4P3O12  6.632  18.790  -1015
LiNi4P3O12  6.527  18.174  -975

LiQP3O9 (R3), Q = V, Mn, Fe and Ni (±0.03 eV/atom)

compound,a (Å),c (Å),formation energy (eV/atom)
LiVP3O9,10.128,6.881,-2.440
LiMnP3O9,10.250,6.931,-2.454
LiFeP3O9,10.143,6.888,-2.347
LiNiP3O9,9.916,6.839,-2.319